Mixtures of solids and their lowest-energy products at 0 K (computed, from a machine-learned potential)

NaF + XeF4: no products of lower energy found

Tl2O3 + 3 Zn = 2 Tl + 3 ZnO
Formation energies (kJ/mol): Tl2O3 −409.0; Zn 0.0; Tl 0.0; ZnO −352.3.
ΔE = 2×(0.0) + 3×(−352.3) − 1×(−409.0) − 3×(0.0) ≈ −648 ± 15 kJ/mol

BI3 + NdI3: no products of lower energy found

AuF3 + Tl = Au + TlF3
Formation energies (kJ/mol): AuF3 −370; Tl 0; Au 0; TlF3 −734.
ΔE = 1×(0) + 1×(−734) − 1×(−370) − 1×(0) = −364 ± 10 kJ/mol

3 ZnTe + 4 Mn = 3 MnTe + MnZn3
Formation energies (kJ/mol): ZnTe −117; Mn 0; MnTe −114; MnZn3 −26.
ΔE = 3×(−114) + 1×(−26) − 3×(−117) − 4×(0) = −17 ± 40 kJ/mol

OsTe2 + IrTe2: no products of lower energy found

Ho2Se3 + ReSe2: no products of lower energy found

21 SiI4 + 28 Bi = Bi9I2 + 19 BiI + 21 SiI3
Formation energies (kJ/mol): SiI4 −207; Bi 0; Bi9I2 −113; BiI −53; SiI3 −160.
ΔE = 1×(−113) + 19×(−53) + 21×(−160) − 21×(−207) − 28×(0) = −133 ± 80 kJ/mol

CeI3 + BaI2: no products of lower energy found

MgS + 2 Na = Mg + Na2S
Formation energies (kJ/mol): MgS −337; Na 0; Mg 0; Na2S −372.
ΔE = 1×(0) + 1×(−372) − 1×(−337) − 2×(0) = −35 ± 13 kJ/mol